## Relaxed crystal structures (computed, from a machine-learned potential, ±5 kJ/mol per atom)

### MgEr2Se4
Space group Pnma (No. 62), 28 atoms in the conventional cell
Cell: a = 13.023 Å, b = 3.968 Å, c = 13.739 Å
Er ×4 at 0.6163 0.7500 0.0762; neighbours 6 Se at 2.79–2.90 Å
Er ×4 at 0.6394 0.7500 0.7033; neighbours 6 Se at 2.74–2.91 Å
Mg ×4 at 0.6133 0.2500 0.4516; neighbours 5 Se at 2.65–2.73 Å
Se ×4 at 0.5092 0.2500 0.6177; neighbours 3 Mg at 2.65–2.72 Å, 2 Er at 2.86 Å
Se ×4 at 0.5289 0.7500 0.8823; neighbours 4 Er at 2.80–2.90 Å
Se ×4 at 0.7243 0.7500 0.2513; neighbours 3 Er at 2.74–2.79 Å
Se ×4 at 0.7593 0.2500 0.0146; neighbours 2 Mg at 2.73 Å, 3 Er at 2.85–2.91 Å
Volume 177.5 Å³ per formula unit, formation energy -1300 kJ/mol

### KO2
Space group Pnma (No. 62), 12 atoms in the conventional cell
Cell: a = 6.237 Å, b = 5.306 Å, c = 6.547 Å
K ×4 at 0.2501 0.2500 0.0012; neighbours 8 O at 2.74–2.78 Å
O ×4 at 0.6831 0.2500 0.0783; neighbours 1 O at 1.34 Å, 4 K at 2.74–2.78 Å
O ×4 at 0.1820 0.7500 0.0808; neighbours 1 O at 1.34 Å, 4 K at 2.74–2.78 Å
Volume 54.2 Å³ per formula unit, formation energy -275 kJ/mol

### Mg14MnCo
Space group Amm2 (No. 38), 32 atoms in the conventional cell
Cell: a = 9.952 Å, b = 6.219 Å, c = 10.801 Å
Mg ×2 at 0.0000 0.5000 0.6647; neighbours 12 Mg at 3.07–3.23 Å
Mg ×2 at 0.0000 0.0000 0.6661; neighbours 12 Mg at 3.10–3.20 Å
Mg ×4 at 0.5000 0.7520 0.4109; neighbours 8 Mg at 2.98–3.13 Å, 2 Mn at 3.03–3.20 Å, 2 Co at 3.03–3.20 Å
Mg ×4 at 0.0000 0.7484 0.4182; neighbours 12 Mg at 3.08–3.25 Å
Mg ×8 at 0.2700 0.7552 0.5876; neighbours 1 Co at 2.89 Å, 1 Mn at 2.92 Å, 10 Mg at 2.98–3.25 Å
Mg ×4 at 0.2505 0.0000 0.3311; neighbours 1 Mn at 3.03 Å, 11 Mg at 3.05–3.17 Å
Mg ×4 at 0.2607 0.5000 0.3286; neighbours 1 Co at 2.93 Å, 11 Mg at 2.99–3.22 Å
Mn ×2 at 0.5000 0.5000 0.6696; neighbours 10 Mg at 2.92–3.20 Å, 2 Co at 3.11 Å
Co ×2 at 0.5000 0.0000 0.6709; neighbours 10 Mg at 2.89–3.20 Å, 2 Mn at 3.11 Å
Volume 334.2 Å³ per formula unit, formation energy 123 kJ/mol

### MgCd
Space group Fm-3m (No. 225), 8 atoms in the conventional cell
Cell: a = 5.833 Å
Mg ×4 at 0.0000 0.0000 0.0000; neighbours 6 Cd at 2.92 Å
Cd ×4 at 0.5000 0.5000 0.5000; neighbours 6 Mg at 2.92 Å
Volume 49.6 Å³ per formula unit, formation energy 42 kJ/mol
Same arrangement of atoms: KH, ErS, SnTe, InN

### FeH4Cl5O
Space group P2_1/c (No. 14), 44 atoms in the conventional cell
Cell: a = 6.131 Å, b = 19.691 Å, c = 9.431 Å, β = 128.89 °
Fe ×4 at 0.5892 0.0576 0.7344; neighbours 1 O at 1.99 Å, 3 Cl at 2.14–2.19 Å
H ×4 at 0.1270 0.3407 0.2635
H ×4 at 0.0240 0.1676 0.6647
H ×4 at 0.9919 0.0145 0.1960; neighbours 1 O at 0.98 Å
H ×4 at 0.1201 0.5293 0.8726; neighbours 1 O at 0.97 Å
Cl ×4 at 0.3254 0.3025 0.6384; neighbours 1 Cl at 1.99 Å
Cl ×4 at 0.3439 0.9662 0.6796; neighbours 1 Fe at 2.19 Å
Cl ×4 at 0.7290 0.2785 0.7862; neighbours 1 Cl at 1.99 Å
Cl ×4 at 0.3611 0.1263 0.5090; neighbours 1 Fe at 2.14 Å
Cl ×4 at 0.7800 0.4007 0.5034; neighbours 1 Fe at 2.18 Å
O ×4 at 0.9033 0.0267 0.7393; neighbours 2 H at 0.97 Å, 1 Fe at 1.99 Å
Volume 221.5 Å³ per formula unit, formation energy -745 kJ/mol

### CdHg2In
Space group Cm (No. 8), 8 atoms in the conventional cell
Cell: a = 6.293 Å, b = 9.045 Å, c = 3.612 Å, β = 115.11 °
Cd ×2 at 0.4170 0.5000 0.6850; neighbours 6 Hg at 2.97–3.07 Å, 3 In at 3.12–3.52 Å
In ×2 at 0.9308 0.5000 0.7225; neighbours 6 Hg at 2.99–3.13 Å, 3 Cd at 3.12–3.52 Å
Hg ×4 at 0.0761 0.7568 0.2961; neighbours 3 Cd at 2.97–3.07 Å, 3 In at 2.99–3.13 Å, 2 Hg at 3.15 Å
Volume 93.1 Å³ per formula unit, formation energy -5 kJ/mol

### Pm2PtZn
Space group Fm-3m (No. 225), 16 atoms in the conventional cell
Cell: a = 7.127 Å
Pm ×8 at 0.2500 0.2500 0.2500; neighbours 4 Pt at 3.09 Å, 4 Zn at 3.09 Å, 6 Pm at 3.56 Å
Zn ×4 at 0.5000 0.5000 0.5000; neighbours 8 Pm at 3.09 Å
Pt ×4 at 0.0000 0.0000 0.0000; neighbours 8 Pm at 3.09 Å
Volume 90.5 Å³ per formula unit, formation energy -267 kJ/mol
Same arrangement of atoms: BeCo2P, LiSr2Tl, BeRu2Ge, LiPm2Rh

### ThMo2O8
Space group P1 (No. 1), 99 atoms in the conventional cell
Cell: a = 6.059 Å, b = 17.592 Å, c = 17.661 Å, α = 60.16 °, β = 89.57 °, γ = 89.41 °
Th: neighbours 7 to 9 O at 2.24–3.34 Å
Mo: neighbours 4 to 5 O at 1.70–2.74 Å
O: neighbours 1 to 2 Mo at 1.70–2.74 Å, 0 to 1 Th at 2.24–3.34 Å
Volume 181.4 Å³ per formula unit, formation energy -2709 kJ/mol